## Relaxed crystal structures (computed, machine-learned potential, ±0.05 eV/atom)

### SrGa2Ge2O8
Space group P2_1/c (No. 14), 52 atoms in the conventional cell
Cell: a = 8.548 Å, b = 9.641 Å, c = 9.183 Å, β = 90.49 °
Sr ×4; neighbours 7 O at 2.57–2.69 Å
Ga ×4; neighbours 4 O at 1.82–1.84 Å
Ga ×4; neighbours 4 O at 1.81–1.84 Å
Ge ×4; neighbours 4 O at 1.73 Å
Ge ×4; neighbours 4 O at 1.73–1.75 Å
O ×4; neighbours 1 Ge at 1.75 Å, 1 Ga at 1.82 Å, 1 Sr at 2.63 Å
O ×4; neighbours 1 Ge at 1.74 Å, 1 Ga at 1.84 Å, 1 Sr at 2.69 Å
O ×4; neighbours 1 Ge at 1.75 Å, 1 Ga at 1.84 Å, 1 Sr at 2.60 Å
O ×4; neighbours 1 Ge at 1.75 Å, 1 Ga at 1.83 Å, 1 Sr at 2.59 Å
O ×4; neighbours 1 Ge at 1.74 Å, 1 Ga at 1.82 Å, 1 Sr at 2.57 Å
O ×4; neighbours 1 Ge at 1.73 Å, 1 Ga at 1.83 Å, 1 Sr at 2.59 Å
O ×4; neighbours 1 Ge at 1.73 Å, 1 Ga at 1.81 Å
O ×4; neighbours 1 Ge at 1.75 Å, 1 Ga at 1.84 Å, 1 Sr at 2.63 Å
Volume 189.2 Å³ per formula unit, formation energy -2.380 eV/atom

### TbGaGe2O7
Space group P2_1/c (No. 14), 44 atoms in the conventional cell
Cell: a = 7.115 Å, b = 6.538 Å, c = 12.685 Å, β = 117.62 °
Tb ×4; neighbours 9 O at 2.28–2.65 Å
Ga ×4; neighbours 5 O at 1.85–1.99 Å
Ge ×4; neighbours 4 O at 1.70–1.77 Å
Ge ×4; neighbours 4 O at 1.73–1.79 Å
O ×4; neighbours 1 Ge at 1.75 Å, 1 Ga at 1.86 Å, 1 Tb at 2.43 Å
O ×4; neighbours 1 Ge at 1.70 Å, 2 Tb at 2.28–2.40 Å
O ×4; neighbours 1 Ge at 1.73 Å, 1 Ga at 1.99 Å, 1 Tb at 2.38 Å
O ×4; neighbours 2 Ge at 1.76–1.79 Å, 1 Tb at 2.65 Å
O ×4; neighbours 1 Ge at 1.73 Å, 1 Ga at 1.85 Å, 1 Tb at 2.30 Å
O ×4; neighbours 1 Ge at 1.77 Å, 1 Ga at 1.91 Å, 2 Tb at 2.47–2.64 Å
O ×4; neighbours 1 Ge at 1.74 Å, 1 Ga at 1.96 Å, 1 Tb at 2.57 Å
Volume 130.7 Å³ per formula unit, formation energy -2.535 eV/atom

### Pb4Ga4GeS12
Space group P-42_1c (No. 114), 42 atoms in the conventional cell
Cell: a = 12.649 Å, c = 6.094 Å
Ga ×8; neighbours 4 S at 2.26–2.29 Å
Ge ×2; neighbours 4 S at 2.21 Å
Pb ×8; neighbours 7 S at 2.79–3.43 Å
S ×8; neighbours 1 Ga at 2.29 Å, 4 Pb at 2.79–3.43 Å
S ×8; neighbours 1 Ge at 2.21 Å, 1 Ga at 2.26 Å, 1 Pb at 3.16 Å
S ×8; neighbours 2 Ga at 2.28 Å, 2 Pb at 2.92–3.40 Å
Volume 487.5 Å³ per formula unit, formation energy -0.690 eV/atom

### Rh4GaGe3
Space group R3 (No. 146), 24 atoms in the conventional cell
Cell: a = 6.785 Å, c = 8.420 Å
Ga ×3; neighbours 7 Rh at 2.53–2.70 Å, 6 Ge at 2.97 Å
Ge ×9; neighbours 7 Rh at 2.47–2.72 Å, 2 Ga at 2.97 Å
Rh ×3; neighbours 6 Ge at 2.47–2.72 Å, 1 Ga at 2.53 Å, 6 Rh at 2.91–2.98 Å
Rh ×9; neighbours 5 Ge at 2.47–2.72 Å, 2 Ga at 2.53–2.70 Å, 6 Rh at 2.91–2.98 Å
Volume 111.9 Å³ per formula unit, formation energy -0.609 eV/atom